# Crystal structures (calculated, from a machine-learned potential, ±5 kJ/mol per atom)

DyRuB4
Space group Pbam (No. 55), 24 atoms in the conventional cell
Cell: a = 5.931 Å, b = 11.476 Å, c = 3.529 Å
Dy ×4 at 0.6287 0.6499 0.0000
B ×4 at 0.9756 0.6917 0.5000
B ×4 at 0.7886 0.8146 0.5000
B ×4 at 0.8637 0.9697 0.5000
B ×4 at 0.8877 0.5468 0.5000
Ru ×4 at 0.6396 0.9078 0.0000
Volume 60.1 Å³ per formula unit, formation energy -387 kJ/mol

---

HoIn
Space group Pm-3m (No. 221), 2 atoms in the conventional cell
Cell: a = 3.698 Å
Ho ×1 at 0.0000 0.0000 0.0000
In ×1 at 0.5000 0.5000 0.5000
Volume 50.6 Å³ per formula unit, formation energy -115 kJ/mol
Same arrangement of atoms: MgTl, SrCd, NpAs, MgHg

---

Cs2AuI
Space group P4/mmm (No. 123), 4 atoms in the conventional cell
Cell: a = 6.202 Å, c = 4.396 Å
Cs ×2 at 0.0000 0.5000 0.0000
Au ×1 at 0.0000 0.0000 0.5000
I ×1 at 0.5000 0.5000 0.5000
Volume 169.1 Å³ per formula unit, formation energy -381 kJ/mol
Same arrangement of atoms: Cs2BrCl